## Crystal structures (computed, ±5 kJ/mol per atom)

### Sc2Au2In
Space group P4_2/mnm (No. 136), 20 atoms in the conventional cell
Cell: a = 7.514 Å, c = 6.969 Å
Sc ×4 at 0.1508 0.1508 0.0000; neighbours 6 Au at 2.77–2.90 Å, 7 Sc at 3.20–4.20 Å, 4 In at 3.35 Å
Sc ×4 at 0.6842 0.3158 0.0000; neighbours 6 Au at 2.78–2.84 Å, 4 In at 3.25 Å, 7 Sc at 3.50–4.20 Å
In ×4 at 0.5000 0.0000 0.2500; neighbours 4 Au at 2.95 Å, 8 Sc at 3.25–3.35 Å, 2 In at 3.48 Å
Au ×8 at 0.3691 0.3691 0.2170; neighbours 6 Sc at 2.77–2.90 Å, 2 Au at 2.78–3.03 Å, 2 In at 2.95 Å
Volume 98.4 Å³ per formula unit, formation energy -375 kJ/mol
Same arrangement of atoms: Zr2Pd2In, Ti2Ni2In, Hf2Ni2Sn, Zr2Au2In

### MoW3Te2Se4S2
Space group P3m1 (No. 156), 12 atoms in the conventional cell
Cell: a = 3.296 Å, c = 35.509 Å
Te ×1 at 0.6667 0.3333 0.3397; neighbours 3 Mo at 2.68 Å, 6 Te at 3.30 Å
Te ×1 at 0.6667 0.3333 0.2334; neighbours 3 Mo at 2.68 Å, 6 Te at 3.30 Å
Mo ×1 at 0.0000 0.0000 0.2866; neighbours 6 Te at 2.68 Å, 6 Mo at 3.30 Å
W ×1 at 0.6667 0.3333 0.0936; neighbours 6 Se at 2.53 Å
W ×1 at 0.6667 0.3333 0.4732; neighbours 6 S at 2.44 Å
W ×1 at 0.0000 0.0000 0.6495; neighbours 6 Se at 2.53 Å
Se ×1 at 0.6667 0.3333 0.6964; neighbours 3 W at 2.53 Å
Se ×1 at 0.0000 0.0000 0.0468; neighbours 3 W at 2.53 Å
Se ×1 at 0.0000 0.0000 0.1406; neighbours 3 W at 2.53 Å
Se ×1 at 0.6667 0.3333 0.6026; neighbours 3 W at 2.53 Å
S ×1 at 0.0000 0.0000 0.4303; neighbours 3 W at 2.44 Å
S ×1 at 0.0000 0.0000 0.5161; neighbours 3 W at 2.44 Å
Volume 334.0 Å³ per formula unit, formation energy -652 kJ/mol

### BaRh2As2
Space group I4/mmm (No. 139), 10 atoms in the conventional cell
Cell: a = 4.023 Å, c = 12.782 Å
Ba ×2 at 0.0000 0.0000 0.0000; neighbours 8 As at 3.37 Å, 8 Rh at 3.78 Å, 4 Ba at 4.02 Å
As ×4 at 0.5000 0.5000 0.8582; neighbours 4 Rh at 2.44 Å, 4 Ba at 3.37 Å
Rh ×4 at 0.5000 0.0000 0.7500; neighbours 4 As at 2.44 Å, 4 Rh at 2.84 Å, 4 Ba at 3.78 Å
Volume 103.4 Å³ per formula unit, formation energy -426 kJ/mol
Same arrangement of atoms: SrCo2P2